Crystal structure (calculated, machine-learned potential, ±1.2 kcal/mol per atom)

Ho2B4C
Space group Immm (No. 71), 14 atoms in the conventional cell
Cell: a = 3.251 Å, b = 6.541 Å, c = 7.417 Å
Ho ×4 at 0.5000 0.5000 0.7349; neighbours 2 C at 2.38 Å, 12 B at 2.65–2.95 Å, 10 Ho at 3.25–4.77 Å
B ×4 at 0.0000 0.6351 0.0000; neighbours 3 B at 1.77–1.86 Å, 6 Ho at 2.70–2.95 Å
B ×4 at 0.5000 0.2276 0.0000; neighbours 1 C at 1.49 Å, 2 B at 1.86 Å, 6 Ho at 2.65–2.81 Å
C ×2 at 0.5000 0.0000 0.0000; neighbours 2 B at 1.49 Å, 4 Ho at 2.38 Å
Volume 78.9 Å³ per formula unit, formation energy -106 kcal/mol

* * *

Crystal structure (±5 kJ/mol per atom)

CaPdSi
Space group P2_1/c (No. 14), 12 atoms in the conventional cell
Cell: a = 5.866 Å, b = 5.717 Å, c = 7.716 Å, β = 116.30 °
Ca ×4 at 0.2037 0.1272 0.8849
Si ×4 at 0.2173 0.6194 0.0453
Pd ×4 at 0.3870 0.6095 0.8104
Volume 58.0 Å³ per formula unit, formation energy -220 kJ/mol